Isostructural OsJS, J = P, As and Sb, P2_1/c (No. 14) (computed, from a machine-learned potential, ±0.03 eV per atom)

| compound | a (Å) | b (Å) | c (Å) | β (°) | volume per formula unit (Å³) | formation energy from the elements (eV per formula unit) |
| --- | --- | --- | --- | --- | --- | --- |
| OsPS | 5.739 | 5.752 | 5.806 | 110.7 | 44.8 | −1.55 |
| OsAsS | 5.909 | 5.890 | 5.956 | 111.1 | 48.3 | −1.24 |
| OsSbS | 6.191 | 6.132 | 6.210 | 111.5 | 54.8 | −0.97 |

* * *

Mixtures of solids and their lowest-energy products at 0 K

OsS2 + 2 Ba -> Os + 2 BaS   -808 ± 16 kJ/mol
MoO3 + IrO2: no products of lower energy found
CaO + Rb: no products of lower energy found
3 GeI4 + 4 Nd -> 3 Ge + 4 NdI3   -1896 ± 40 kJ/mol
FeF3 + AuF3: no products of lower energy found
3 PaBr5 + 5 Nd -> 3 Pa + 5 NdBr3   -1522 ± 40 kJ/mol

* * *

Isostructural EOs4Sb12, E = La, Ce, Pr, Nd, Sm, Eu and Yb, Im-3 (No. 204) (±5 kJ/mol per atom)

LaOs4Sb12: a 9.286 Å; volume per formula unit 400.4 Å³; E–Sb distance 3.48 Å; formation energy −444 kJ/mol. CeOs4Sb12: a 9.276 Å; volume per formula unit 399.1 Å³; E–Sb distance 3.48 Å; formation energy −434 kJ/mol. PrOs4Sb12: a 9.276 Å; volume per formula unit 399.0 Å³; E–Sb distance 3.47 Å; formation energy −419 kJ/mol. NdOs4Sb12: a 9.273 Å; volume per formula unit 398.7 Å³; E–Sb distance 3.47 Å; formation energy −405 kJ/mol. SmOs4Sb12: a 9.282 Å; volume per formula unit 399.9 Å³; E–Sb distance 3.48 Å; formation energy −381 kJ/mol. EuOs4Sb12: a 9.296 Å; volume per formula unit 401.6 Å³; E–Sb distance 3.49 Å; formation energy −380 kJ/mol. YbOs4Sb12: a 9.287 Å; volume per formula unit 400.6 Å³; E–Sb distance 3.48 Å; formation energy −311 kJ/mol.

* * *

Relaxed crystal structures

### OsC4Sb2O4F12
Space group Pna2_1 (No. 33), 92 atoms in the conventional cell
Cell: a = 15.714 Å, b = 10.200 Å, c = 8.742 Å
Sb ×4 at 0.8873 0.5863 0.2961; neighbours 6 F at 1.85–1.99 Å
Sb ×4 at 0.8936 0.1187 0.5155; neighbours 6 F at 1.85–1.99 Å
Os ×4 at 0.1655 0.8131 0.4330; neighbours 4 C at 1.91–2.02 Å, 2 F at 2.10–2.12 Å
C ×4 at 0.7638 0.2295 0.1031; neighbours 1 O at 1.13 Å, 1 Os at 1.91 Å
C ×4 at 0.1554 0.9990 0.5099; neighbours 1 O at 1.12 Å, 1 Os at 2.02 Å
C ×4 at 0.5677 0.7411 0.5463; neighbours 1 O at 1.13 Å, 1 Os at 1.91 Å
C ×4 at 0.6804 0.8677 0.3462; neighbours 1 O at 1.12 Å, 1 Os at 2.01 Å
O ×4 at 0.2790 0.7488 0.7037; neighbours 1 C at 1.13 Å
O ×4 at 0.4912 0.2283 0.1107; neighbours 1 C at 1.13 Å
O ×4 at 0.1541 0.1038 0.5486; neighbours 1 C at 1.12 Å
O ×4 at 0.8091 0.4682 0.7975; neighbours 1 C at 1.12 Å
F ×4 at 0.1307 0.4354 0.0059; neighbours 1 Sb at 1.87 Å
F ×4 at 0.2622 0.8846 0.2904; neighbours 1 Sb at 1.99 Å, 1 Os at 2.10 Å
F ×4 at 0.8644 0.4080 0.2703; neighbours 1 Sb at 1.87 Å
F ×4 at 0.6226 0.6044 0.8040; neighbours 1 Sb at 1.87 Å
F ×4 at 0.9813 0.9950 0.5184; neighbours 1 Sb at 1.87 Å
F ×4 at 0.4744 0.2502 0.4985; neighbours 1 Sb at 1.85 Å
F ×4 at 0.5921 0.6286 0.2410; neighbours 1 Sb at 1.99 Å, 1 Os at 2.12 Å
F ×4 at 0.9951 0.4329 0.8102; neighbours 1 Sb at 1.86 Å
F ×4 at 0.3153 0.5157 0.5500; neighbours 1 Sb at 1.87 Å
F ×4 at 0.1917 0.7560 0.0414; neighbours 1 Sb at 1.87 Å
F ×4 at 0.6060 0.2674 0.8249; neighbours 1 Sb at 1.87 Å
F ×4 at 0.6160 0.1030 0.5850; neighbours 1 Sb at 1.85 Å
Volume 350.3 Å³ per formula unit, formation energy -4038 kJ/mol

### GaH3
Space group Imm2 (No. 44), 8 atoms in the conventional cell
Cell: a = 2.832 Å, b = 8.107 Å, c = 4.168 Å
Ga ×2 at 0.5000 0.0000 0.6051; neighbours 4 H at 1.54–1.75 Å
H ×4 at 0.0000 0.6710 0.2682; neighbours 1 Ga at 1.54 Å
H ×2 at 0.0000 0.0000 0.3599; neighbours 2 Ga at 1.75 Å
Volume 47.9 Å³ per formula unit, formation energy 93 kJ/mol

### ScBrO
Space group P4/nmm (No. 129), 6 atoms in the conventional cell, origin choice 2
Cell: a = 3.591 Å, c = 8.304 Å
Sc ×2 at 0.2500 0.2500 0.1235; neighbours 4 O at 2.07 Å, 4 Br at 3.02 Å
Br ×2 at 0.2500 0.2500 0.6790; neighbours 4 Sc at 3.02 Å
O ×2 at 0.2500 0.7500 0.0000; neighbours 4 Sc at 2.07 Å
Volume 53.5 Å³ per formula unit, formation energy -889 kJ/mol

### MgMn3TiO8
Space group C2/m (No. 12), 26 atoms in the conventional cell
Cell: a = 10.398 Å, b = 5.691 Å, c = 5.765 Å, β = 122.64 °
Mg ×2 at 0.0000 0.5000 0.0000; neighbours 6 O at 2.10–2.34 Å
Ti ×2 at 0.5000 0.5000 0.5000; neighbours 6 O at 1.96–2.05 Å, 2 Mn at 2.85 Å
Mn ×4 at 0.7500 0.7500 0.5000; neighbours 6 O at 1.91–2.20 Å
Mn ×2 at 0.5000 0.0000 0.5000; neighbours 6 O at 1.90 Å, 2 Ti at 2.85 Å
O ×4 at 0.7175 0.0000 0.6841; neighbours 3 Mn at 1.91 Å
O ×8 at 0.0006 0.2563 0.7269; neighbours 2 Mn at 1.90–2.20 Å, 1 Ti at 1.96 Å, 1 Mg at 2.10 Å
O ×4 at 0.7337 0.5000 0.7042; neighbours 2 Mn at 1.91 Å, 1 Ti at 2.05 Å, 1 Mg at 2.34 Å
Volume 143.6 Å³ per formula unit, formation energy -2919 kJ/mol

### La3SnN
Space group Pm-3m (No. 221), 5 atoms in the conventional cell
Cell: a = 5.079 Å
La ×3 at 0.5000 0.0000 0.0000; neighbours 2 N at 2.54 Å, 4 Sn at 3.59 Å, 8 La at 3.59 Å
Sn ×1 at 0.5000 0.5000 0.5000; neighbours 12 La at 3.59 Å
N ×1 at 0.0000 0.0000 0.0000; neighbours 6 La at 2.54 Å
Volume 131.0 Å³ per formula unit, formation energy -504 kJ/mol
Same arrangement of atoms: Ti3InC, Ce3AlN, Pt3InC, Tb3TlC

### Cs2Co2Mo3O12
Space group P2_13 (No. 198), 76 atoms in the conventional cell
Cell: a = 10.804 Å
Cs ×4 at 0.4573 0.0427 0.9573; neighbours 12 O at 3.11–3.71 Å
Cs ×4 at 0.8206 0.1794 0.6794; neighbours 15 O at 3.17–3.91 Å
Co ×4 at 0.8876 0.6124 0.3876; neighbours 6 O at 2.07 Å
Co ×4 at 0.3376 0.6624 0.1624; neighbours 6 O at 2.06–2.08 Å
Mo ×12 at 0.1985 0.6228 0.4732; neighbours 4 O at 1.76 Å
O ×12 at 0.9857 0.4577 0.3295; neighbours 1 Mo at 1.77 Å, 1 Co at 2.08 Å, 2 Cs at 3.11–3.91 Å
O ×12 at 0.3961 0.8182 0.2560; neighbours 1 Mo at 1.76 Å, 1 Co at 2.06 Å, 1 Cs at 3.17 Å
O ×12 at 0.9493 0.7746 0.9810; neighbours 1 Mo at 1.77 Å, 1 Co at 2.08 Å, 3 Cs at 3.20–3.65 Å
O ×12 at 0.5481 0.2894 0.7359; neighbours 1 Mo at 1.77 Å, 1 Co at 2.07 Å, 3 Cs at 3.23–3.71 Å
Volume 315.3 Å³ per formula unit, formation energy -3622 kJ/mol
Same arrangement of atoms: Cs2Mn2Mo3O12, Cs2Mg2W3O12, Rb2Be3Zn2F12, Rb2Be3Co2F12

### Rb3LuO3
Space group C2/m (No. 12), 28 atoms in the conventional cell
Cell: a = 7.588 Å, b = 12.064 Å, c = 7.091 Å, β = 99.64 °
Rb ×4 at 0.0000 0.7982 0.5000; neighbours 6 O at 2.78–3.43 Å
Rb ×4 at 0.0000 0.7394 0.0000; neighbours 6 O at 2.86–3.47 Å
Rb ×4 at 0.8620 0.5000 0.6396; neighbours 5 O at 2.64–3.10 Å
Lu ×4 at 0.6769 0.5000 0.1473; neighbours 4 O at 2.06–2.14 Å
O ×8 at 0.8056 0.6393 0.2675; neighbours 1 Lu at 2.06 Å, 6 Rb at 2.78–3.15 Å
O ×4 at 0.6008 0.5000 0.8422; neighbours 2 Lu at 2.12–2.14 Å, 5 Rb at 2.64–3.47 Å
Volume 160.0 Å³ per formula unit, formation energy -1465 kJ/mol

### ScPdSb
Space group F-43m (No. 216), 12 atoms in the conventional cell
Cell: a = 6.286 Å
Sc ×4 at 0.0000 0.0000 0.5000; neighbours 4 Pd at 2.72 Å, 6 Sb at 3.14 Å
Sb ×4 at 0.5000 0.0000 0.5000; neighbours 4 Pd at 2.72 Å, 6 Sc at 3.14 Å
Pd ×4 at 0.2500 0.7500 0.7500; neighbours 4 Sb at 2.72 Å, 4 Sc at 2.72 Å
Volume 62.1 Å³ per formula unit, formation energy -332 kJ/mol
Same arrangement of atoms: LiMnAs, CaAuBi, NiBBi, VPdSn

* * *

Isostructural Sc2OsA, A = Cu, Ag and Au, Fm-3m (No. 225)

compound  a (Å)  volume per formula unit (Å³)  A–Sc distance (Å)  formation energy from the elements (kJ/mol)
Sc2OsCu   6.422  66.2                          2.78               -138
Sc2OsAg   6.558  70.5                          2.84               -126
Sc2OsAu   6.535  69.8                          2.83               -216

* * *

Isostructural Sc2OsQ, Q = Zn, Cd and Hg, Fm-3m (No. 225) (±1.2 kcal/mol per atom)

compound  a (Å)  energy of formation (kcal/mol)
Sc2OsZn   6.501  -36
Sc2OsCd   6.645  -29
Sc2OsHg   6.636  -38